## Crystal structures of MgBiMoO5 (calculated, ±1.2 kcal/mol)

1) P2_1/c, 116.8 Å³ per formula unit, energy above the lowest 6.7 kcal/mol; a = 5.327 Å, b = 11.816 Å, c = 8.171 Å, β = 114.8 °
   Mg (0.435, 0.921, 0.828): 6 O at 2.04–2.19 Å
   Bi (0.933, 0.104, 0.840): 6 O at 2.18–2.70 Å
   Mo (0.783, 0.642, 0.020): 4 O at 1.77–1.89 Å
   O (0.241, 0.068, 0.678): 1 Mo at 1.80 Å, 1 Mg at 2.12 Å, 1 Bi at 2.54 Å
   O (0.647, 0.920, 0.662): 1 Mo at 1.77 Å, 1 Mg at 2.10 Å, 1 Bi at 2.70 Å
   O (0.858, 0.185, 0.344): 1 Mo at 1.84 Å, 1 Mg at 2.04 Å, 1 Bi at 2.52 Å
   O (0.235, 0.528, 0.484): 2 Mg at 2.07–2.19 Å, 2 Bi at 2.18–2.20 Å
   O (0.300, 0.298, 0.519): 1 Mo at 1.89 Å, 1 Mg at 2.05 Å, 1 Bi at 2.22 Å
2) Pbca, 99.9 Å³ per formula unit, energy above the lowest 0.0 kcal/mol; a = 5.275 Å, b = 15.495 Å, c = 9.782 Å
   Mg (0.983, 0.919, 0.348): 6 O at 2.02–2.17 Å
   Bi (0.427, 0.747, 0.865): 6 O at 2.13–2.75 Å
   Mo (0.562, 0.067, 0.384): 6 O at 1.83–2.28 Å
   O (0.452, 0.177, 0.310): 1 Mo at 1.93 Å, 2 Bi at 2.17–2.38 Å
   O (0.678, 0.554, 0.983): 2 Mo at 1.83–2.20 Å, 1 Mg at 2.13 Å
   O (0.721, 0.667, 0.771): 2 Mg at 2.06–2.17 Å, 2 Bi at 2.13–2.19 Å
   O (0.238, 0.011, 0.257): 2 Mo at 1.88–2.28 Å, 2 Mg at 2.15–2.17 Å
   O (0.813, 0.380, 0.989): 1 Mo at 1.87 Å, 1 Mg at 2.02 Å, 2 Bi at 2.73 Å

---

## Crystal structures of MgBiO3 (±3 kJ/mol)

1) Pc, 59.5 Å³ per formula unit, relative energy 0.0 kJ/mol
   Mg: 6 O at 2.04–2.24 Å
   Bi: 6 to 7 O at 2.04–2.81 Å
   O: 2 Mg at 2.04–2.24 Å, 2 to 3 Bi at 2.04–2.81 Å

2) Cm, 65.9 Å³ per formula unit, relative energy 130.1 kJ/mol
   Mg: 6 O at 2.00–2.14 Å
   Bi: 7 O at 2.11–2.69 Å
   O: 2 Mg at 2.00–2.14 Å, 2 to 3 Bi at 2.11–2.69 Å

---

## Crystal structures of MgBiSnO5 (±7 meV/atom)

a) Pc, 110.8 Å³ per formula unit, energy above the lowest 13 meV/atom; a = 5.376 Å, b = 10.684 Å, c = 8.176 Å, β = 109.3 °
   Mg: 4 to 5 O at 1.89–2.08 Å
   Sn: 6 O at 2.00–2.13 Å
   Bi: 5 O at 2.00–2.73 Å
   O: 0 to 2 Sn at 2.00–2.13 Å, 0 to 2 Bi at 2.00–2.73 Å, 0 to 2 Mg at 1.89–2.08 Å
b) Pc, 99.2 Å³ per formula unit, energy above the lowest 0 meV/atom; a = 5.226 Å, b = 14.873 Å, c = 10.229 Å, β = 93.7 °
   Mg: 5 to 6 O at 1.99–2.31 Å
   Sn: 7 O at 2.01–2.79 Å
   Bi: 5 to 6 O at 2.05–2.44 Å
   O: 0 to 2 Bi at 2.05–2.44 Å, 0 to 2 Sn at 2.01–2.79 Å, 0 to 2 Mg at 1.99–2.31 Å